Relaxed crystal structure (calculated, machine-learned potential, ±0.03 eV/atom)

MgCo2O4
Space group P3m1 (No. 156), 42 atoms in the conventional cell
Cell: a = 5.713 Å, c = 13.993 Å
Mg ×1 at 0.0000 0.0000 0.9554; neighbours 4 O at 1.91–2.00 Å
Mg ×1 at 0.6667 0.3333 0.6238; neighbours 4 O at 1.94 Å
Mg ×1 at 0.6667 0.3333 0.9977; neighbours 6 O at 1.99–2.05 Å
Mg ×1 at 0.3333 0.6667 0.2905; neighbours 4 O at 1.94 Å
Mg ×1 at 0.0000 0.0000 0.7109; neighbours 4 O at 1.94–1.97 Å
Mg ×1 at 0.6667 0.3333 0.3763; neighbours 4 O at 1.94 Å
Co ×3 at 0.5004 0.4996 0.8318; neighbours 6 O at 1.89–1.94 Å
Co ×3 at 0.1667 0.8333 0.5001; neighbours 6 O at 1.91 Å
Co ×1 at 0.3333 0.6667 0.6659; neighbours 6 O at 1.89–1.92 Å
Co ×3 at 0.8344 0.1656 0.1684; neighbours 6 O at 1.91 Å
Co ×1 at 0.0000 0.0000 0.3347; neighbours 6 O at 1.90 Å
Co ×1 at 0.3333 0.6667 0.0429; neighbours 4 O at 1.89–1.93 Å
O ×3 at 0.8203 0.6406 0.9056; neighbours 2 Co at 1.89 Å, 2 Mg at 1.91–1.99 Å
O ×1 at 0.6667 0.3333 0.7621; neighbours 3 Co at 1.91 Å, 1 Mg at 1.94 Å
O ×3 at 0.1864 0.8136 0.7527; neighbours 3 Co at 1.89–1.92 Å, 1 Mg at 1.94 Å
O ×3 at 0.4816 0.9633 0.5778; neighbours 3 Co at 1.91 Å, 1 Mg at 1.94 Å
O ×1 at 0.3333 0.6667 0.9047; neighbours 4 Co at 1.93 Å
O ×1 at 0.3333 0.6667 0.4301; neighbours 3 Co at 1.92 Å, 1 Mg at 1.95 Å
O ×3 at 0.8519 0.1481 0.4218; neighbours 3 Co at 1.91 Å, 1 Mg at 1.94 Å
O ×3 at 0.1472 0.2944 0.2471; neighbours 3 Co at 1.90 Å, 1 Mg at 1.94 Å
O ×1 at 0.0000 0.0000 0.5700; neighbours 3 Co at 1.92 Å, 1 Mg at 1.97 Å
O ×1 at 0.0000 0.0000 0.0983; neighbours 3 Co at 1.91 Å, 1 Mg at 2.00 Å
O ×3 at 0.5102 0.4898 0.0938; neighbours 3 Co at 1.89–1.92 Å, 1 Mg at 2.05 Å
O ×1 at 0.6667 0.3333 0.2373; neighbours 3 Co at 1.92 Å, 1 Mg at 1.95 Å
Volume 65.9 Å³ per formula unit, formation energy -1.838 eV/atom
Same arrangement of atoms: ZnCo2O4